# Crystal structure (calculated, machine-learned potential, ±5 kJ/mol per atom)

### GdGe2
Space group I4_1/amd (No. 141), 12 atoms in the conventional cell, origin choice 2
Cell: a = 3.971 Å, c = 16.299 Å
Gd ×4 at 0.5000 0.2500 0.1250; neighbours 12 Ge at 3.09–3.42 Å, 8 Gd at 3.97–4.53 Å
Ge ×8 at 0.0000 0.7500 0.0459; neighbours 3 Ge at 2.49–2.58 Å, 6 Gd at 3.09–3.42 Å
Volume 64.2 Å³ per formula unit, formation energy -173 kJ/mol
Same arrangement of atoms: PrGe2, NdGe2, YGe2, PuGe2